Crystal structures (computed, machine-learned potential, ±0.05 eV per atom)

ErOsB2
Space group Pnma (No. 62), 16 atoms in the conventional cell
Cell: a = 5.823 Å, b = 5.262 Å, c = 6.308 Å
Er ×4 at 0.5111 0.2500 0.6655; neighbours 8 B at 2.57–2.90 Å, 7 Os at 2.93–3.40 Å, 4 Er at 3.10–3.36 Å
B ×8 at 0.8612 0.0812 0.4626; neighbours 2 B at 1.78–1.89 Å, 3 Os at 2.24 Å, 4 Er at 2.57–2.90 Å
Os ×4 at 0.6782 0.2500 0.1826; neighbours 6 B at 2.24 Å, 7 Er at 2.93–3.40 Å, 2 Os at 3.03 Å
Volume 48.3 Å³ per formula unit, formation energy -2.48 eV per formula unit

ErOsB4
Space group Pbam (No. 55), 24 atoms in the conventional cell
Cell: a = 5.920 Å, b = 11.451 Å, c = 3.529 Å
Er ×4 at 0.1289 0.3501 0.0000; neighbours 14 B at 2.61–2.75 Å, 4 Os at 2.94–3.10 Å, 5 Er at 3.53–3.76 Å
B ×4 at 0.2906 0.1860 0.5000; neighbours 3 B at 1.77–1.87 Å, 2 Os at 2.24 Å, 4 Er at 2.70–2.75 Å
B ×4 at 0.3643 0.0299 0.5000; neighbours 3 B at 1.73–1.84 Å, 2 Os at 2.32 Å, 4 Er at 2.71–2.73 Å
B ×4 at 0.3870 0.4527 0.5000; neighbours 3 B at 1.72–1.74 Å, 4 Os at 2.38–2.39 Å, 2 Er at 2.61 Å
B ×4 at 0.4757 0.3079 0.5000; neighbours 3 B at 1.74–1.87 Å, 2 Os at 2.31 Å, 4 Er at 2.69–2.75 Å
Os ×4 at 0.1412 0.0933 0.0000; neighbours 10 B at 2.24–2.39 Å, 3 Os at 2.71–3.53 Å, 4 Er at 2.94–3.10 Å
Volume 59.8 Å³ per formula unit, formation energy -3.74 eV per formula unit